## Relaxed crystal structures (calculated, ±1.2 kcal/mol per atom)

### Hg5Cl2O4
Space group Ibam (No. 72), 44 atoms in the conventional cell
Cell: a = 6.072 Å, b = 11.593 Å, c = 11.605 Å
Hg ×8; neighbours 2 O at 2.05 Å, 4 Cl at 2.90–3.16 Å
Hg ×8; neighbours 4 O at 2.03–2.67 Å
Hg ×4; neighbours 4 O at 2.25 Å
Cl ×8; neighbours 4 Hg at 2.90–3.16 Å
O ×16; neighbours 4 Hg at 2.03–2.67 Å
Volume 204.2 Å³ per formula unit, formation energy -145 kcal/mol

### PdAl
Space group Pm-3m (No. 221), 2 atoms in the conventional cell
Cell: a = 3.038 Å
Al ×1; neighbours 8 Pd at 2.63 Å
Pd ×1; neighbours 8 Al at 2.63 Å, 6 Pd at 3.04 Å
Volume 28.0 Å³ per formula unit, formation energy -42 kcal/mol
Same arrangement of atoms: RhSi, LuZn, NdZn, PrTe

### Ir2P
Space group Fm-3m (No. 225), 12 atoms in the conventional cell
Cell: a = 5.526 Å
P ×4; neighbours 8 Ir at 2.39 Å
Ir ×8; neighbours 4 P at 2.39 Å, 6 Ir at 2.76 Å
Volume 42.2 Å³ per formula unit, formation energy -23 kcal/mol
Same arrangement of atoms: Na2C, Rb2Te, Rh2As, PtSn2

### TlYS2
Space group R-3m (No. 166), 12 atoms in the conventional cell
Cell: a = 3.983 Å, c = 22.265 Å
Y ×3; neighbours 6 S at 2.74 Å
Tl ×3; neighbours 6 S at 3.20 Å
S ×6; neighbours 3 Y at 2.74 Å, 3 Tl at 3.20 Å
Volume 102.0 Å³ per formula unit, formation energy -156 kcal/mol
Same arrangement of atoms: TlHoS2, NaCuO2, KHoS2

### Na2NiTiO4
Space group P2/m (No. 10), 8 atoms in the conventional cell
Cell: a = 5.176 Å, b = 3.004 Å, c = 5.582 Å, β = 108.03 °
Na ×1; neighbours 6 O at 2.27–2.32 Å
Na ×1; neighbours 6 O at 2.37–2.43 Å
Ti ×1; neighbours 6 O at 1.94–2.01 Å
Ni ×1; neighbours 6 O at 2.08–2.11 Å
O ×2; neighbours 1 Ti at 1.94 Å, 2 Ni at 2.08 Å, 3 Na at 2.32–2.43 Å
O ×2; neighbours 2 Ti at 2.01 Å, 1 Ni at 2.11 Å, 3 Na at 2.27–2.37 Å
Volume 82.5 Å³ per formula unit, formation energy -426 kcal/mol

### Mg15Si
Space group P-6m2 (No. 187), 16 atoms in the conventional cell
Cell: a = 6.294 Å, c = 10.196 Å
Mg ×1; neighbours 12 Mg at 3.15–3.19 Å
Mg ×3; neighbours 10 Mg at 3.08–3.20 Å, 2 Si at 3.15 Å
Mg ×3; neighbours 12 Mg at 3.12–3.20 Å
Mg ×6; neighbours 1 Si at 3.05 Å, 11 Mg at 3.08–3.20 Å
Mg ×2; neighbours 12 Mg at 3.13–3.15 Å
Si ×1; neighbours 12 Mg at 3.05–3.15 Å
Volume 349.7 Å³ per formula unit, formation energy 10 kcal/mol
Same arrangement of atoms: Mg15Bi, Mg15Hf, Mg15Zn

### Pr3CrS6
Space group Pnnm (No. 58), 40 atoms in the conventional cell
Cell: a = 13.559 Å, b = 16.028 Å, c = 3.874 Å
Pr ×4; neighbours 8 S at 2.87–3.03 Å
Pr ×4; neighbours 9 S at 2.84–3.47 Å
Pr ×4; neighbours 7 S at 2.78–2.89 Å
Cr ×2; neighbours 6 S at 2.41–2.50 Å
Cr ×2; neighbours 6 S at 2.34–2.50 Å
S ×4; neighbours 1 Cr at 2.34 Å, 4 Pr at 2.78–3.47 Å
S ×4; neighbours 5 Pr at 2.84–2.91 Å
S ×4; neighbours 1 Cr at 2.41 Å, 4 Pr at 2.83–2.92 Å
S ×4; neighbours 2 Cr at 2.50 Å, 3 Pr at 2.87–3.21 Å
S ×4; neighbours 5 Pr at 2.81–3.04 Å
S ×4; neighbours 2 Cr at 2.50 Å, 3 Pr at 2.93 Å
Volume 210.5 Å³ per formula unit, formation energy -474 kcal/mol

### CaHg
Space group Pm-3m (No. 221), 2 atoms in the conventional cell
Cell: a = 3.732 Å
Ca ×1; neighbours 8 Hg at 3.23 Å, 6 Ca at 3.73 Å
Hg ×1; neighbours 8 Ca at 3.23 Å
Volume 52.0 Å³ per formula unit, formation energy -27 kcal/mol
Same arrangement of atoms: GdAu, EuHg, ScNi, TcB